Crystal structure (calculated, machine-learned potential, ±0.03 eV/atom)

### CdSb6S8I4
Space group P-1 (No. 2), 19 atoms in the conventional cell
Cell: a = 7.227 Å, b = 8.783 Å, c = 8.847 Å, α = 89.10 °, β = 71.20 °, γ = 83.91 °
Cd ×1 at 0.0000 0.0000 0.0000; neighbours 6 S at 2.68–2.73 Å
Sb ×2 at 0.2541 0.3596 0.8471; neighbours 3 S at 2.48–2.74 Å, 1 I at 2.98 Å
Sb ×2 at 0.2457 0.0751 0.5596; neighbours 3 S at 2.49–2.60 Å, 1 I at 3.16 Å
Sb ×2 at 0.2177 0.7036 0.2214; neighbours 3 S at 2.45–2.56 Å
S ×2 at 0.6526 0.9253 0.1926; neighbours 2 Sb at 2.52 Å, 1 Cd at 2.68 Å
S ×2 at 0.0837 0.6888 0.9883; neighbours 2 Sb at 2.48–2.56 Å, 1 Cd at 2.73 Å
S ×2 at 0.9114 0.0148 0.7245; neighbours 2 Sb at 2.49–2.55 Å, 1 Cd at 2.71 Å
S ×2 at 0.1013 0.3608 0.6008; neighbours 3 Sb at 2.45–2.74 Å
I ×2 at 0.3534 0.3255 0.1480; neighbours 1 Sb at 2.98 Å
I ×2 at 0.6530 0.2840 0.4489; neighbours 1 Sb at 3.16 Å
Volume 528.5 Å³ per formula unit, formation energy -0.392 eV/atom